Crystal structures of Nb4UO12 (computed, from a machine-learned potential, ±3 kcal/mol)

1) I4/mmm, 235.8 Å³ per formula unit, relative energy 0.0 kcal/mol; a = 5.501 Å, c = 15.588 Å
   U: 12 O at 2.52–2.75 Å
   Nb: 6 O at 1.91–1.99 Å
   O: 2 Nb at 1.91–1.99 Å, 0 to 2 U at 2.52–2.75 Å

2) P1, 254.1 Å³ per formula unit, relative energy 428.7 kcal/mol; a = 3.119 Å, b = 5.079 Å, c = 16.103 Å, α = 86.8 °, β = 85.9 °, γ = 90.0 °
   U: 6 O at 2.34–2.70 Å
   Nb: 5 to 6 O at 1.71–2.36 Å
   O: 0 to 3 Nb at 1.71–2.36 Å, 0 to 2 U at 2.34–2.70 Å, 0 to 1 O at 1.21 Å